Crystal structures (calculated, ±0.05 eV/atom)

Li2VO2F3
Space group Pnma (No. 62), 32 atoms in the conventional cell
Cell: a = 6.995 Å, b = 5.249 Å, c = 9.377 Å
Li ×4 at 0.9659 0.2500 0.7687
Li ×4 at 0.1131 0.7500 0.9236
V ×4 at 0.2123 0.7500 0.5542
O ×8 at 0.1445 0.4919 0.0843
F ×4 at 0.0000 0.0000 0.5000
F ×4 at 0.0948 0.7500 0.7316
F ×4 at 0.2408 0.2500 0.8490
Volume 86.1 Å³ per formula unit, formation energy -2.747 eV/atom

AlSnO3
Space group P2_1 (No. 4), 20 atoms in the conventional cell
Cell: a = 5.267 Å, b = 5.037 Å, c = 9.551 Å, β = 97.18 °
Al ×2 at 0.8168 0.9980 0.0036
Al ×2 at 0.3713 0.5247 0.4710
Sn ×2 at 0.6459 0.4819 0.7772
Sn ×2 at 0.2371 0.9934 0.7504
O ×2 at 0.4032 0.2769 0.6203
O ×2 at 0.5658 0.0981 0.8730
O ×2 at 0.2736 0.6287 0.8406
O ×2 at 0.9051 0.0450 0.6452
O ×2 at 0.5838 0.2877 0.3994
O ×2 at 0.0840 0.1655 0.9429
Volume 62.8 Å³ per formula unit, formation energy -2.437 eV/atom

Nd3Ho
Space group P6_3/mmc (No. 194), 8 atoms in the conventional cell
Cell: a = 7.227 Å, c = 5.780 Å
Nd ×6 at 0.3362 0.1681 0.7500
Ho ×2 at 0.6667 0.3333 0.2500
Volume 130.7 Å³ per formula unit, formation energy 0.016 eV/atom

LaN
Space group P6_3mc (No. 186), 4 atoms in the conventional cell
Cell: a = 4.208 Å, c = 5.609 Å
La ×2 at 0.3333 0.6667 0.9840
N ×2 at 0.3333 0.6667 0.4260
Volume 43.0 Å³ per formula unit, formation energy -1.344 eV/atom

CoHgS4
Space group P1 (No. 1), 6 atoms in the conventional cell
Cell: a = 4.925 Å, b = 5.042 Å, c = 5.356 Å, α = 75.33 °, β = 79.24 °, γ = 78.52 °
Co ×1 at 0.2676 0.5465 0.4982
Hg ×1 at 0.9818 0.0170 0.9993
S ×1 at 0.8596 0.8959 0.4614
S ×1 at 0.1786 0.0662 0.5489
S ×1 at 0.4292 0.3570 0.8941
S ×1 at 0.5332 0.6174 0.0980
Volume 124.8 Å³ per formula unit, formation energy -0.013 eV/atom

SiO2
Space group Cm (No. 8), 192 atoms in the conventional cell
Cell: a = 29.761 Å, b = 8.328 Å, c = 18.954 Å, β = 129.38 °
Si ×4 at 0.5252 0.1852 0.9250
Si ×4 at 0.4744 0.1854 0.0746
Si ×4 at 0.6307 0.6861 0.3714
Si ×4 at 0.5037 0.6899 0.7551
Si ×4 at 0.3693 0.6861 0.6283
Si ×4 at 0.1916 0.3156 0.2967
Si ×4 at 0.3164 0.8142 0.4352
Si ×4 at 0.5294 0.1872 0.6317
Si ×4 at 0.4167 0.3129 0.4484
Si ×4 at 0.0870 0.1871 0.1142
Si ×4 at 0.9125 0.1872 0.8852
Si ×4 at 0.4711 0.1869 0.3694
Si ×4 at 0.8083 0.3158 0.7027
Si ×4 at 0.6836 0.8143 0.5645
Si ×4 at 0.4963 0.6903 0.2452
Si ×4 at 0.5840 0.3127 0.5526
O ×2 at 0.4241 0.5000 0.4752
O ×4 at 0.6666 0.2884 0.4788
O ×4 at 0.5641 0.7377 0.3173
O ×4 at 0.9303 0.2074 0.9845
O ×4 at 0.4278 0.7128 0.3764
O ×4 at 0.7517 0.7965 0.6479
O ×4 at 0.4591 0.2245 0.8816
O ×4 at 0.3424 0.2056 0.6632
O ×4 at 0.6580 0.7942 0.3371
O ×2 at 0.4898 0.5000 0.2305
O ×4 at 0.2484 0.2042 0.3513
O ×4 at 0.8499 0.7343 0.8087
O ×4 at 0.5366 0.7469 0.7177
O ×4 at 0.4663 0.7761 0.1488
O ×2 at 0.5765 0.5000 0.5264
O ×4 at 0.0694 0.7927 0.0150
O ×4 at 0.4638 0.7503 0.2827
O ×4 at 0.3331 0.2882 0.5208
O ×2 at 0.5454 0.0000 0.6444
O ×4 at 0.5730 0.2855 0.6246
O ×4 at 0.4359 0.2626 0.6820
O ×2 at 0.4550 0.0000 0.3581
O ×2 at 0.5389 0.0000 0.9545
O ×4 at 0.5333 0.2217 0.8507
O ×2 at 0.7888 0.5000 0.6913
O ×4 at 0.4633 0.7890 0.5397
O ×4 at 0.3526 0.7478 0.4046
O ×2 at 0.6685 0.0000 0.5359
O ×4 at 0.5405 0.7769 0.1177
O ×2 at 0.2106 0.5000 0.3071
O ×4 at 0.5374 0.7884 0.4609
O ×2 at 0.3313 0.0000 0.4636
O ×2 at 0.6344 0.5000 0.3524
O ×4 at 0.1498 0.7358 0.1908
O ×4 at 0.6480 0.2522 0.5960
O ×2 at 0.3656 0.5000 0.6472
O ×2 at 0.9112 0.0000 0.8640
O ×2 at 0.4603 0.0000 0.0456
O ×2 at 0.5100 0.5000 0.7714
O ×2 at 0.0875 0.0000 0.1348
Volume 56.7 Å³ per formula unit, formation energy -3.159 eV/atom